YPtGe polymorphs (computed, ±1.9 kJ/mol)

a) Pnma, 56.6 Å³ per formula unit, relative energy 0.0 kJ/mol
   Y: 6 Pt at 2.98–3.20 Å, 6 Ge at 2.98–3.17 Å, 6 Y at 3.55–4.33 Å
   Ge: 4 Pt at 2.52–2.74 Å, 6 Y at 2.98–3.17 Å
   Pt: 4 Ge at 2.52–2.74 Å, 6 Y at 2.98–3.20 Å

b) P-6m2, 57.8 Å³ per formula unit, relative energy 16.5 kJ/mol
   Y: 6 Ge at 3.07 Å, 6 Pt at 3.07 Å, 8 Y at 3.53–4.35 Å
   Ge: 3 Pt at 2.51 Å, 6 Y at 3.07 Å
   Pt: 3 Ge at 2.51 Å, 6 Y at 3.07 Å

* * *

Isostructural Y2Pt2E7, E = O, S and Se, Fd-3m (No. 227) (±0.03 eV per atom)

| compound | a (Å) | volume per formula unit (Å³) | E–Pt distance (Å) | formation energy (eV per formula unit) |
| --- | --- | --- | --- | --- |
| Y2Pt2O7 | 10.133 | 130.0 | 2.01 | -25.12 |
| Y2Pt2S7 | 12.074 | 220.0 | 2.37 | -13.48 |
| Y2Pt2Se7 | 12.663 | 253.8 | 2.50 | -12.07 |

* * *

MnPt2Zn polymorphs (±3 kJ/mol)

A) I4/mmm, 57.4 Å³ per formula unit, energy above the lowest 0.0 kJ/mol
   Mn: 8 Pt at 2.68 Å, 4 Zn at 2.85 Å
   Zn: 8 Pt at 2.68 Å, 4 Mn at 2.85 Å
   Pt: 4 Zn at 2.68 Å, 4 Mn at 2.68 Å, 4 Pt at 2.85 Å
B) Fm-3m, 57.5 Å³ per formula unit, energy above the lowest 18.2 kJ/mol
   Mn: 8 Pt at 2.65 Å, 6 Zn at 3.06 Å
   Zn: 8 Pt at 2.65 Å, 6 Mn at 3.06 Å
   Pt: 4 Mn at 2.65 Å, 4 Zn at 2.65 Å, 6 Pt at 3.06 Å

* * *

MgZnPtH20C4N4O12 polymorphs (±7 kcal/mol)

1) P1, 415.3 Å³ per formula unit, relative energy 0.0 kcal/mol
   Mg: 2 O at 2.10 Å, 2 N at 2.16 Å
   Zn: 6 O at 2.03–2.18 Å
   H: 0 to 1 N at 1.01 Å, 0 to 1 O at 0.97 Å
   Pt: 2 N at 2.03 Å
   C: 2 O at 1.23–1.28 Å, 1 C at 1.56 Å
   N: 3 H at 1.01 Å, 0 to 1 Pt at 2.03 Å, 0 to 1 Mg at 2.16 Å
   O: 0 to 1 C at 1.23–1.28 Å, 0 to 1 Zn at 2.03–2.18 Å, 0 to 1 Mg at 2.10 Å, 0 to 2 H at 0.97 Å
2) Immm, 475.8 Å³ per formula unit, relative energy 102.4 kcal/mol
   Zn: 6 O at 2.05–2.30 Å
   H: 0 to 1 N at 1.02 Å, 0 to 1 O at 0.97 Å
   Pt: 4 N at 2.05 Å
   C: 2 O at 1.24–1.26 Å, 1 C at 1.57 Å
   N: 3 H at 1.02 Å, 1 Pt at 2.05 Å
   O: 0 to 1 C at 1.24–1.26 Å, 0 to 1 Zn at 2.05–2.30 Å, 0 to 2 H at 0.97 Å

* * *

Relaxed crystal structures (±0.05 eV per atom)

### Pt3Zn
Space group Pm-3m (No. 221), 4 atoms in the conventional cell
Cell: a = 3.870 Å
Zn ×1 at 0.5000 0.5000 0.5000; neighbours 12 Pt at 2.74 Å
Pt ×3 at 0.0000 0.0000 0.5000; neighbours 4 Zn at 2.74 Å, 8 Pt at 2.74 Å
Volume 58.0 Å³ per formula unit, formation energy -1.40 eV per formula unit

---

### PtZn
Space group P4/mmm (No. 123), 2 atoms in the conventional cell
Cell: a = 2.852 Å, c = 3.442 Å
Zn ×1 at 0.0000 0.0000 0.5000; neighbours 8 Pt at 2.65 Å, 4 Zn at 2.85 Å
Pt ×1 at 0.5000 0.5000 0.0000; neighbours 8 Zn at 2.65 Å, 4 Pt at 2.85 Å
Volume 28.0 Å³ per formula unit, formation energy -1.24 eV per formula unit

---

### Pt29Zn49
Space group Amm2 (No. 38), 156 atoms in the conventional cell
Cell: a = 2.776 Å, b = 118.476 Å, c = 6.920 Å
Zn ×4 at 0.0000 0.5688 0.1210; neighbours 6 Pt at 2.62–2.71 Å, 5 Zn at 2.67–2.78 Å
Zn ×4 at 0.0000 0.6627 0.7930; neighbours 4 Pt at 2.61 Å, 6 Zn at 2.73–2.84 Å
Zn ×4 at 0.0000 0.6206 0.6445; neighbours 6 Pt at 2.62–2.78 Å, 5 Zn at 2.63–2.79 Å
Zn ×4 at 0.0000 0.6399 0.8526; neighbours 6 Pt at 2.60–2.73 Å, 5 Zn at 2.61–2.78 Å
Zn ×4 at 0.0000 0.5843 0.6775; neighbours 6 Pt at 2.60–2.74 Å, 5 Zn at 2.61–2.78 Å
Zn ×4 at 0.0000 0.5336 0.1372; neighbours 6 Pt at 2.60–2.68 Å, 5 Zn at 2.61–2.78 Å
Zn ×4 at 0.0000 0.9110 0.8082; neighbours 6 Pt at 2.60–2.81 Å, 5 Zn at 2.61–2.78 Å
Zn ×4 at 0.0000 0.7757 0.1778; neighbours 6 Pt at 2.63–2.93 Å, 5 Zn at 2.65–2.92 Å
Zn ×4 at 0.0000 0.8274 0.6678; neighbours 6 Pt at 2.61–2.85 Å, 5 Zn at 2.67–2.84 Å
Zn ×4 at 0.0000 0.9381 0.2427; neighbours 4 Pt at 2.61 Å, 6 Zn at 2.69–2.86 Å
Zn ×4 at 0.0000 0.6122 0.2672; neighbours 4 Pt at 2.61–2.62 Å, 6 Zn at 2.76–2.80 Å
Zn ×4 at 0.0000 0.5516 0.3690; neighbours 6 Pt at 2.62–2.88 Å, 5 Zn at 2.67–2.86 Å
Zn ×4 at 0.0000 0.7871 0.8031; neighbours 4 Pt at 2.62 Å, 6 Zn at 2.69–2.92 Å
Zn ×4 at 0.0000 0.7069 0.9269; neighbours 6 Pt at 2.61–2.66 Å, 5 Zn at 2.67–2.78 Å
Zn ×2 at 0.0000 0.0000 0.3648; neighbours 6 Pt at 2.67–2.94 Å, 6 Zn at 2.68–3.00 Å
Zn ×4 at 0.0000 0.6553 0.4150; neighbours 6 Pt at 2.59–2.73 Å, 5 Zn at 2.67–2.78 Å
Zn ×4 at 0.0000 0.6908 0.3935; neighbours 6 Pt at 2.60–2.68 Å, 5 Zn at 2.61–2.78 Å
Zn ×4 at 0.0000 0.7627 0.7920; neighbours 6 Pt at 2.62–3.06 Å, 5 Zn at 2.63–2.89 Å
Zn ×4 at 0.0000 0.5379 0.7670; neighbours 5 Zn at 2.61–2.85 Å, 6 Pt at 2.62–2.93 Å
Zn ×4 at 0.0000 0.6354 0.2218; neighbours 6 Pt at 2.60–2.80 Å, 5 Zn at 2.61–2.78 Å
Zn ×4 at 0.0000 0.6865 0.7634; neighbours 5 Zn at 2.61–2.82 Å, 6 Pt at 2.61–2.90 Å
Zn ×4 at 0.0000 0.9826 0.1176; neighbours 6 Pt at 2.62–2.64 Å, 5 Zn at 2.64–2.78 Å
Zn ×4 at 0.0000 0.8963 0.3901; neighbours 6 Pt at 2.61–2.79 Å, 5 Zn at 2.63–2.80 Å
Zn ×4 at 0.0000 0.7416 0.9197; neighbours 6 Pt at 2.62–2.64 Å, 5 Zn at 2.63–2.78 Å
Zn ×4 at 0.0000 0.9877 0.7436; neighbours 4 Pt at 2.62–2.64 Å, 6 Zn at 2.63–3.00 Å
Pt ×4 at 0.5000 0.8618 0.0364; neighbours 8 Zn at 2.59–2.62 Å, 2 Pt at 2.78 Å
Pt ×4 at 0.5000 0.7943 0.0991; neighbours 10 Zn at 2.62–2.90 Å, 2 Pt at 2.78 Å
Pt ×4 at 0.5000 0.8974 0.0405; neighbours 10 Zn at 2.61–2.79 Å, 2 Pt at 2.78 Å
Pt ×4 at 0.5000 0.7426 0.5994; neighbours 10 Zn at 2.62–3.06 Å, 2 Pt at 2.78 Å
Pt ×4 at 0.5000 0.9813 0.4416; neighbours 10 Zn at 2.62–2.93 Å, 2 Pt at 2.78 Å
Pt ×4 at 0.5000 0.9665 0.9555; neighbours 8 Zn at 2.60–2.62 Å, 2 Pt at 2.78 Å
Pt ×4 at 0.5000 0.6731 0.5271; neighbours 10 Zn at 2.61–2.85 Å, 2 Pt at 2.78 Å
Pt ×4 at 0.5000 0.8781 0.4912; neighbours 10 Zn at 2.62–2.78 Å, 2 Pt at 2.78 Å
Pt ×4 at 0.5000 0.8459 0.5762; neighbours 10 Zn at 2.61–2.80 Å, 2 Pt at 2.78 Å
Pt ×2 at 0.5000 0.0000 0.9900; neighbours 10 Zn at 2.64–2.94 Å, 2 Pt at 2.78 Å
Pt ×4 at 0.5000 0.7755 0.5507; neighbours 10 Zn at 2.62–2.93 Å, 2 Pt at 2.78 Å
Pt ×4 at 0.5000 0.9139 0.4938; neighbours 8 Zn at 2.60–2.62 Å, 2 Pt at 2.78 Å
Pt ×4 at 0.5000 0.9297 0.9567; neighbours 10 Zn at 2.61–2.81 Å, 2 Pt at 2.78 Å
Pt ×4 at 0.5000 0.9487 0.5051; neighbours 10 Zn at 2.61–2.88 Å, 2 Pt at 2.78 Å
Pt ×4 at 0.5000 0.6904 0.0759; neighbours 8 Zn at 2.60 Å, 2 Pt at 2.78 Å
Volume 1138.2 Å³ per formula unit, formation energy -41.34 eV per formula unit

* * *

Relaxed crystal structures (±6 kJ/mol per atom)

### Zr5Pt3
Space group P6_3/mcm (No. 193), 16 atoms in the conventional cell
Cell: a = 8.212 Å, c = 5.337 Å
Zr ×4 at 0.6667 0.3333 0.0000; neighbours 8 Zr at 2.67–3.43 Å, 6 Pt at 2.85 Å
Zr ×6 at 0.7534 0.7534 0.7500; neighbours 5 Pt at 2.84–2.94 Å, 10 Zr at 3.35–3.51 Å
Pt ×6 at 0.3958 0.3958 0.7500; neighbours 9 Zr at 2.84–2.94 Å, 2 Pt at 3.17 Å
Volume 155.9 Å³ per formula unit, formation energy -652 kJ/mol

### Pu
Space group P6_3/mmc (No. 194), 2 atoms in the conventional cell
Cell: a = 3.347 Å, c = 5.436 Å
Pu ×2 at 0.6667 0.3333 0.7500; neighbours 12 Pu at 3.33 Å
Volume 26.4 Å³ per formula unit, formation energy 3 kJ/mol

### Rb3Pu
Space group Pm-3m (No. 221), 4 atoms in the conventional cell
Cell: a = 6.545 Å
Rb ×3 at 0.0000 0.5000 0.0000; neighbours 4 Pu at 4.63 Å, 8 Rb at 4.63 Å
Pu ×1 at 0.5000 0.5000 0.5000; neighbours 12 Rb at 4.63 Å
Volume 280.4 Å³ per formula unit, formation energy 222 kJ/mol

### Rb3Pu
Space group R-3m (No. 166), 12 atoms in the conventional cell
Cell: a = 9.224 Å, c = 11.271 Å
Rb ×9 at 0.6667 0.8333 0.3333; neighbours 8 Rb at 4.61 Å, 4 Pu at 4.61 Å
Pu ×3 at 0.6667 0.3333 0.3333; neighbours 12 Rb at 4.61 Å
Volume 276.9 Å³ per formula unit, formation energy 222 kJ/mol

### Pu2Re3Si5
Space group P4/mnc (No. 128), 40 atoms in the conventional cell
Cell: a = 10.898 Å, c = 5.505 Å
Pu ×8 at 0.0748 0.2365 0.5000; neighbours 9 Si at 2.83–3.19 Å, 7 Re at 3.12–3.63 Å, 4 Pu at 3.82–4.00 Å
Re ×8 at 0.3782 0.3552 0.5000; neighbours 6 Si at 2.45–2.53 Å, 2 Re at 2.92 Å, 5 Pu at 3.12–3.63 Å
Re ×4 at 0.0000 0.5000 0.2500; neighbours 6 Si at 2.47–2.67 Å, 2 Re at 2.75 Å, 4 Pu at 3.29 Å
Si ×8 at 0.1733 0.6733 0.2500; neighbours 3 Re at 2.48–2.67 Å, 2 Si at 2.60 Å, 4 Pu at 3.15–3.19 Å
Si ×4 at 0.0000 0.0000 0.2662; neighbours 4 Re at 2.53 Å, 1 Si at 2.57 Å, 4 Pu at 2.99 Å
Si ×8 at 0.1856 0.4717 0.5000; neighbours 4 Re at 2.45 Å, 2 Si at 2.60 Å, 3 Pu at 2.83–2.92 Å
Volume 163.5 Å³ per formula unit, formation energy -499 kJ/mol

### Pu4Rh
Space group Fd-3m (No. 227), 40 atoms in the conventional cell, origin choice 2
Cell: a = 10.439 Å
Pu ×32 at 0.7671 0.2671 0.2671; neighbours 1 Rh at 2.57 Å, 12 Pu at 3.19–4.19 Å
Rh ×8 at 0.8750 0.3750 0.8750; neighbours 4 Pu at 2.57 Å
Volume 142.2 Å³ per formula unit, formation energy 110 kJ/mol

* * *

Zr3Pt polymorphs (±3 kJ/mol)

a) P6_3/mmc, 79.9 Å³ per formula unit, energy above the lowest 2.7 kJ/mol; a = 5.986 Å, c = 5.149 Å
   Zr (0.346, 0.173, 0.750): 12 Zr at 2.88–4.26 Å, 4 Pt at 2.99–3.06 Å
   Pt (0.667, 0.333, 0.250): 12 Zr at 2.99–3.06 Å
b) Pm-3m, 79.5 Å³ per formula unit, energy above the lowest 0.0 kJ/mol; a = 4.301 Å
   Zr (0.500, 0.000, 0.000): 14 Zr at 3.04–4.30 Å, 4 Pt at 3.04 Å
   Pt (0.500, 0.500, 0.500): 12 Zr at 3.04 Å

* * *

ZrPtGe polymorphs (±1.9 kJ/mol)

1) F-43m, 61.4 Å³ per formula unit, energy above the lowest 229.6 kJ/mol; a = 6.263 Å
   Zr (0.750, 0.750, 0.750): 4 Pt at 2.71 Å, 4 Ge at 2.71 Å
   Ge (0.500, 0.000, 0.500): 4 Zr at 2.71 Å, 6 Pt at 3.13 Å
   Pt (0.000, 0.500, 0.000): 4 Zr at 2.71 Å, 6 Ge at 3.13 Å

2) Pnma, 50.3 Å³ per formula unit, energy above the lowest 0.0 kJ/mol; a = 6.647 Å, b = 3.959 Å, c = 7.643 Å
   Zr (0.027, 0.750, 0.182): 5 Ge at 2.77–2.87 Å, 6 Pt at 3.00–3.15 Å, 6 Zr at 3.43–3.96 Å
   Ge (0.256, 0.750, 0.878): 4 Pt at 2.52–2.62 Å, 5 Zr at 2.77–2.87 Å
   Pt (0.145, 0.750, 0.563): 4 Ge at 2.52–2.62 Å, 2 Pt at 2.93 Å, 6 Zr at 3.00–3.15 Å